# Polymorphs of HgN6 (calculated, machine-learned potential, ±5 kJ/mol)

1) Iba2, 104.9 Å³ per formula unit, energy above the lowest 2.1 kJ/mol; a = 7.463 Å, b = 18.095 Å, c = 6.217 Å
   Hg (0.657, 0.408, 0.995): 6 N at 2.06–2.84 Å
   N (0.707, 0.461, 0.285): 1 N at 1.22 Å, 2 Hg at 2.08–2.74 Å
   N (0.836, 0.435, 0.380): 2 N at 1.14–1.22 Å, 1 Hg at 2.78 Å
   N (0.953, 0.413, 0.479): 1 N at 1.14 Å
   N (0.616, 0.352, 0.709): 1 N at 1.21 Å, 2 Hg at 2.06–2.63 Å
   N (0.666, 0.288, 0.697): 2 N at 1.14–1.21 Å, 1 Hg at 2.84 Å
   N (0.709, 0.228, 0.673): 1 N at 1.14 Å
2) Pca2_1, 101.5 Å³ per formula unit, energy above the lowest 0.0 kJ/mol; a = 10.585 Å, b = 6.206 Å, c = 6.180 Å
   Hg (0.032, 0.261, 0.072): 6 N at 2.06–2.78 Å
   N (0.080, 0.547, 0.924): 1 N at 1.21 Å, 2 Hg at 2.06–2.75 Å
   N (0.187, 0.612, 0.932): 2 N at 1.14–1.21 Å
   N (0.286, 0.689, 0.927): 1 N at 1.14 Å, 1 Hg at 2.77 Å
   N (0.961, 0.973, 0.196): 1 N at 1.21 Å, 2 Hg at 2.08–2.74 Å
   N (0.882, 0.892, 0.081): 2 N at 1.15–1.21 Å, 1 Hg at 2.78 Å
   N (0.807, 0.805, 0.979): 1 N at 1.15 Å

---

# Polymorphs of HgNCl (±7 meV/atom)

1) P1, 82.9 Å³ per formula unit, relative energy 0 meV/atom; a = 3.855 Å, b = 8.696 Å, c = 10.315 Å, α = 92.5 °, β = 100.7 °, γ = 101.7 °
   Hg: 0 to 4 Cl at 2.31–3.05 Å
   N: 1 N at 1.10 Å
   Cl: 2 Hg at 2.31–3.05 Å

2) P2_1/m, 56.5 Å³ per formula unit, relative energy 966 meV/atom; a = 3.664 Å, b = 6.706 Å, c = 4.619 Å, β = 95.3 °
   Hg: 2 N at 2.07 Å, 2 Cl at 3.12 Å
   N: 1 Cl at 1.78 Å, 2 Hg at 2.07 Å
   Cl: 1 N at 1.78 Å, 2 Hg at 3.12 Å

3) P2_1, 80.8 Å³ per formula unit, relative energy 0 meV/atom; a = 3.877 Å, b = 13.628 Å, c = 6.115 Å, β = 90.6 °
   Hg: 0 to 4 Cl at 2.30–3.09 Å
   N: 1 N at 1.10 Å
   Cl: 2 Hg at 2.30–3.09 Å

4) Pnma, 58.7 Å³ per formula unit, relative energy 994 meV/atom; a = 7.151 Å, b = 6.777 Å, c = 9.691 Å
   Hg: 2 N at 2.04–2.07 Å, 2 to 4 Cl at 3.12–3.20 Å
   N: 1 Cl at 1.78 Å, 2 Hg at 2.04–2.07 Å
   Cl: 1 N at 1.78 Å, 2 to 4 Hg at 3.12–3.20 Å

---

# Polymorphs of HgNO3 (±3 kJ/mol)

1) P2_1, 73.9 Å³ per formula unit, relative energy 0.0 kJ/mol; a = 6.189 Å, b = 8.243 Å, c = 11.624 Å, β = 94.2 °
   Hg: 1 to 4 O at 2.17–2.78 Å, 1 Hg at 2.51 Å
   N: 3 O at 1.21–1.32 Å
   O: 1 N at 1.21–1.32 Å, 0 to 2 Hg at 2.17–2.78 Å

2) P2_1, 74.2 Å³ per formula unit, relative energy 19.2 kJ/mol; a = 9.369 Å, b = 9.372 Å, c = 10.158 Å, β = 92.9 °
   Hg: 1 to 4 O at 2.17–2.78 Å, 1 Hg at 2.52–2.60 Å
   N: 3 O at 1.22–1.29 Å
   O: 1 N at 1.22–1.29 Å, 0 to 2 Hg at 2.17–2.78 Å

---

# Polymorphs of HgO2 (±1.9 kJ/mol)

a) Pbca, 43.2 Å³ per formula unit, relative energy 0.0 kJ/mol; a = 4.778 Å, b = 6.043 Å, c = 5.979 Å
   Hg (0.000, 0.000, 0.500): 6 O at 2.07–2.64 Å
   O (0.913, 0.926, 0.071): 1 O at 1.49 Å, 3 Hg at 2.07–2.64 Å
b) C2/m, 45.2 Å³ per formula unit, relative energy 9.4 kJ/mol; a = 5.935 Å, b = 4.162 Å, c = 4.695 Å, β = 128.7 °
   Hg (0.500, 0.500, 0.000): 6 O at 2.06–2.67 Å
   O (0.058, 0.500, 0.694): 1 O at 1.49 Å, 3 Hg at 2.06–2.67 Å
c) C2/m, 45.1 Å³ per formula unit, relative energy 9.4 kJ/mol; a = 5.918 Å, b = 4.176 Å, c = 4.668 Å, β = 128.5 °
   Hg (0.500, 0.500, 0.000): 6 O at 2.06–2.67 Å
   O (0.058, 0.500, 0.694): 1 O at 1.49 Å, 3 Hg at 2.06–2.67 Å